# Relaxed crystal structures (calculated, from a machine-learned potential, ±5 kJ/mol per atom)

### LiB6H6
Space group P2_1/c (No. 14), 52 atoms in the conventional cell
Cell: a = 6.649 Å, b = 9.279 Å, c = 9.456 Å, β = 131.47 °
Li ×4 at 0.3606 0.8384 0.2759
B ×4 at 0.1867 0.5901 0.2059
B ×4 at 0.0524 0.8230 0.4916
B ×4 at 0.2545 0.4086 0.1931
B ×4 at 0.8374 0.6175 0.0290
B ×4 at 0.3120 0.5472 0.0938
B ×4 at 0.9610 0.4520 0.1534
H ×4 at 0.9462 0.4211 0.2690
H ×4 at 0.5359 0.5776 0.1640
H ×4 at 0.0859 0.6972 0.4847
H ×4 at 0.3202 0.6516 0.3539
H ×4 at 0.5620 0.8449 0.1704
H ×4 at 0.7205 0.7014 0.0478
Volume 109.3 Å³ per formula unit, formation energy -409 kJ/mol

### YZrF7
Space group P2_1 (No. 4), 18 atoms in the conventional cell
Cell: a = 6.008 Å, b = 5.736 Å, c = 8.175 Å, β = 103.03 °
Y ×2 at 0.8470 0.8015 0.3129
Zr ×2 at 0.6846 0.7937 0.7743
F ×2 at 0.0400 0.5972 0.5187
F ×2 at 0.5616 0.0546 0.2342
F ×2 at 0.5678 0.5311 0.2454
F ×2 at 0.0677 0.5323 0.2089
F ×2 at 0.7344 0.7997 0.0241
F ×2 at 0.6369 0.7912 0.5243
F ×2 at 0.0997 0.0222 0.2094
Volume 137.2 Å³ per formula unit, formation energy -3636 kJ/mol

### TlSr2CaCu2O7
Space group P4/mmm (No. 123), 13 atoms in the conventional cell
Cell: a = 3.721 Å, c = 12.098 Å
Sr ×2 at 0.5000 0.5000 0.2080
Ca ×1 at 0.5000 0.5000 0.5000
Tl ×1 at 0.0000 0.0000 0.0000
Cu ×2 at 0.0000 0.0000 0.3590
O ×4 at 0.5000 0.0000 0.6286
O ×2 at 0.0000 0.0000 0.8303
O ×1 at 0.5000 0.5000 0.0000
Volume 167.5 Å³ per formula unit, formation energy -2404 kJ/mol

### Li3H3N2
Space group Pm (No. 6), 8 atoms in the conventional cell
Cell: a = 3.673 Å, b = 3.399 Å, c = 5.155 Å, β = 90.04 °
Li ×1 at 0.4565 0.0000 0.7641
Li ×1 at 0.9627 0.5000 0.6827
Li ×1 at 0.6180 0.0000 0.3295
H ×2 at 0.0368 0.2319 0.0800
H ×1 at 0.3120 0.5000 0.3752
N ×1 at 0.9310 0.0000 0.9797
N ×1 at 0.4841 0.5000 0.5329
Volume 64.4 Å³ per formula unit, formation energy -404 kJ/mol

### MgGa4H6P6O18
Space group P1 (No. 1), 35 atoms in the conventional cell
Cell: a = 7.085 Å, b = 8.096 Å, c = 8.402 Å, α = 70.15 °, β = 89.42 °, γ = 83.51 °
Mg ×1 at 0.5552 0.1550 0.5799
Ga ×1 at 0.6597 0.4205 0.2031
Ga ×1 at 0.0499 0.6422 0.6959
Ga ×1 at 0.4538 0.6894 0.6641
Ga ×1 at 0.9980 0.3350 0.2593
P ×1 at 0.7905 0.3501 0.7829
P ×1 at 0.3149 0.3581 0.9827
P ×1 at 0.1492 0.0424 0.5992
P ×1 at 0.7268 0.8872 0.4045
P ×1 at 0.7180 0.7765 0.9094
P ×1 at 0.3090 0.5463 0.3797
H ×1 at 0.7594 0.9080 0.2359
H ×1 at 0.3405 0.7048 0.2581
H ×1 at 0.3487 0.2470 0.8887
H ×1 at 0.7515 0.9261 0.9448
H ×1 at 0.8210 0.2600 0.9554
H ×1 at 0.9931 0.0469 0.6975
O ×1 at 0.7358 0.2184 0.7071
O ×1 at 0.2774 0.5502 0.8580
O ×1 at 0.2146 0.8414 0.6437
O ×1 at 0.6847 0.0699 0.4162
O ×1 at 0.1328 0.4902 0.3233
O ×1 at 0.5794 0.8447 0.7556
O ×1 at 0.5534 0.7850 0.4488
O ×1 at 0.0875 0.1169 0.4137
O ×1 at 0.1362 0.3066 0.0783
O ×1 at 0.6330 0.4978 0.7684
O ×1 at 0.9763 0.4215 0.7155
O ×1 at 0.4892 0.3292 0.0961
O ×1 at 0.2983 0.1367 0.6446
O ×1 at 0.9039 0.7798 0.5023
O ×1 at 0.9084 0.6921 0.8731
O ×1 at 0.4921 0.4165 0.3890
O ×1 at 0.2837 0.5717 0.5513
O ×1 at 0.6243 0.6609 0.0652
Volume 450.2 Å³ per formula unit, formation energy -6606 kJ/mol

### CoH17CN8O8
Space group Cc (No. 9), 140 atoms in the conventional cell
Cell: a = 13.190 Å, b = 7.696 Å, c = 11.930 Å, β = 110.28 °
Co ×4 at 0.2535 0.7682 0.5035
H ×4 at 0.6480 0.1054 0.3156
H ×4 at 0.6180 0.0391 0.4308
H ×4 at 0.7267 0.9651 0.4106
H ×4 at 0.1458 0.9565 0.3273
H ×4 at 0.1334 0.0328 0.4509
H ×4 at 0.5667 0.3594 0.3879
H ×4 at 0.3889 0.9294 0.6735
H ×4 at 0.3399 0.0642 0.5594
H ×4 at 0.2656 0.0069 0.6403
H ×4 at 0.8336 0.0346 0.6507
H ×4 at 0.4340 0.6642 0.6502
H ×4 at 0.8854 0.0223 0.5436
H ×4 at 0.3340 0.9464 0.3821
H ×4 at 0.3041 0.7528 0.3209
H ×4 at 0.4157 0.7834 0.4375
H ×4 at 0.5457 0.0969 0.6854
H ×4 at 0.5275 0.2834 0.7548
C ×4 at 0.6223 0.3080 0.6537
N ×4 at 0.6805 0.0734 0.4040
N ×4 at 0.1391 0.9212 0.4074
N ×4 at 0.3216 0.9642 0.6048
N ×4 at 0.8644 0.1057 0.5981
N ×4 at 0.3360 0.8167 0.4003
N ×4 at 0.5435 0.2281 0.6862
N ×4 at 0.6191 0.1925 0.0981
N ×4 at 0.3821 0.7198 0.8795
O ×4 at 0.6686 0.2070 0.6000
O ×4 at 0.1408 0.9659 0.6741
O ×4 at 0.5581 0.1589 0.1567
O ×4 at 0.5777 0.2320 0.9902
O ×4 at 0.7187 0.1858 0.1474
O ×4 at 0.8981 0.0596 0.8800
O ×4 at 0.4420 0.8222 0.8492
O ×4 at 0.3066 0.7778 0.9095
Volume 284.0 Å³ per formula unit, formation energy -1803 kJ/mol

---

# Relaxed crystal structures (±0.05 eV per atom)

### Ag6GeS4Br2
Space group Pnma (No. 62), 52 atoms in the conventional cell
Cell: a = 6.543 Å, b = 7.718 Å, c = 22.382 Å
Ag ×4 at 0.4596 0.7500 0.1535
Ag ×8 at 0.0837 0.5532 0.7889
Ag ×8 at 0.0120 0.5613 0.9292
Ag ×4 at 0.0000 0.5000 0.5000
Ge ×4 at 0.0206 0.7500 0.6297
S ×4 at 0.2056 0.7500 0.5455
S ×8 at 0.3329 0.5119 0.8755
S ×4 at 0.2274 0.7500 0.7069
Br ×4 at 0.1742 0.7500 0.0437
Br ×4 at 0.1189 0.7500 0.2145
Volume 282.6 Å³ per formula unit, formation energy -4.30 eV per formula unit

---

### Y3FeB7
Space group Cmcm (No. 63), 44 atoms in the conventional cell
Cell: a = 3.412 Å, b = 15.666 Å, c = 9.278 Å
Y ×4 at 0.0000 0.2426 0.7500
Y ×8 at 0.0000 0.1051 0.0602
Fe ×4 at 0.0000 0.0535 0.7500
B ×4 at 0.0000 0.4587 0.7500
B ×8 at 0.0000 0.4788 0.4014
B ×8 at 0.0000 0.3704 0.3468
B ×8 at 0.0000 0.2722 0.4662
Volume 124.0 Å³ per formula unit, formation energy -7.08 eV per formula unit

---

### ZrCr2
Space group P6_3/mmc (No. 194), 24 atoms in the conventional cell
Cell: a = 5.081 Å, c = 16.553 Å
Zr ×4 at 0.3333 0.6667 0.8437
Zr ×4 at 0.0000 0.0000 0.0943
Cr ×6 at 0.5000 0.0000 0.0000
Cr ×6 at 0.8351 0.1649 0.7500
Cr ×4 at 0.6667 0.3333 0.8764
Volume 46.3 Å³ per formula unit, formation energy -0.20 eV per formula unit

---

### LaH3O3
Space group P2_1/c (No. 14), 28 atoms in the conventional cell
Cell: a = 5.097 Å, b = 11.460 Å, c = 6.237 Å, β = 98.87 °
La ×4 at 0.5885 0.6513 0.6344
H ×4 at 0.8240 0.2043 0.5810
H ×4 at 0.3238 0.9107 0.6884
H ×4 at 0.0194 0.3476 0.6712
O ×4 at 0.6885 0.4479 0.6725
O ×4 at 0.6378 0.1806 0.5582
O ×4 at 0.8663 0.7872 0.8731
Volume 90.0 Å³ per formula unit, formation energy -14.19 eV per formula unit